## Relaxed crystal structures (computed, ±5 kJ/mol per atom)

Na8Fe5O14
Space group P-1 (No. 2), 54 atoms in the conventional cell
Cell: a = 8.215 Å, b = 8.431 Å, c = 10.344 Å, α = 103.94 °, β = 102.82 °, γ = 112.26 °
Na ×2 at 0.4452 0.6709 0.0148; neighbours 6 O at 2.25–2.50 Å
Na ×1 at 0.0000 0.0000 0.0000; neighbours 6 O at 2.27–2.38 Å
Na ×2 at 0.1792 0.6689 0.1776; neighbours 6 O at 2.26–2.84 Å
Na ×2 at 0.2961 0.3720 0.1660; neighbours 6 O at 2.26–2.61 Å
Na ×2 at 0.3714 0.0153 0.1076; neighbours 6 O at 2.29–2.55 Å
Na ×2 at 0.7151 0.4204 0.2963; neighbours 6 O at 2.27–2.66 Å
Na ×2 at 0.1061 0.4757 0.3819; neighbours 6 O at 2.30–2.53 Å
Na ×2 at 0.5629 0.1295 0.4381; neighbours 6 O at 2.28–2.40 Å
Na ×1 at 0.5000 0.5000 0.5000; neighbours 6 O at 2.32–2.38 Å
Fe ×2 at 0.8519 0.7285 0.1582; neighbours 6 O at 1.70–2.14 Å
Fe ×2 at 0.7803 0.0679 0.2204; neighbours 6 O at 1.73–2.13 Å
Fe ×2 at 0.6181 0.7708 0.3482; neighbours 6 O at 1.81–2.40 Å
Fe ×2 at 0.1704 0.1074 0.3312; neighbours 6 O at 1.74–2.02 Å
Fe ×2 at 0.0397 0.8197 0.4705; neighbours 6 O at 1.85–2.30 Å
O ×2 at 0.8370 0.5632 0.0170; neighbours 1 Fe at 1.70 Å, 4 Na at 2.26–2.60 Å
O ×2 at 0.7512 0.8400 0.0557; neighbours 2 Fe at 1.84–2.13 Å, 4 Na at 2.25–2.55 Å
O ×2 at 0.6276 0.5996 0.1821; neighbours 2 Fe at 1.86–2.00 Å, 4 Na at 2.34–2.61 Å
O ×2 at 0.5592 0.9156 0.2364; neighbours 2 Fe at 1.86–1.99 Å, 4 Na at 2.34–2.84 Å
O ×2 at 0.6844 0.1665 0.1178; neighbours 1 Fe at 1.73 Å, 4 Na at 2.29–2.50 Å
O ×2 at 0.1016 0.9017 0.1777; neighbours 2 Fe at 1.84–1.95 Å, 3 Na at 2.28–2.41 Å
O ×2 at 0.9691 0.6494 0.2898; neighbours 2 Fe at 1.87–1.89 Å, 3 Na at 2.26–2.40 Å
O ×2 at 0.9163 0.9583 0.3390; neighbours 6 Fe at 2.02–2.40 Å
O ×2 at 0.3877 0.6355 0.3506; neighbours 1 Fe at 1.81 Å, 5 Na at 2.28–2.40 Å
O ×2 at 0.0362 0.1937 0.2248; neighbours 2 Fe at 1.85–1.95 Å, 3 Na at 2.30–2.40 Å
O ×2 at 0.3805 0.2278 0.3091; neighbours 1 Fe at 1.74 Å, 5 Na at 2.28–2.66 Å
O ×2 at 0.7319 0.9877 0.5368; neighbours 3 Fe at 1.92–2.05 Å, 2 Na at 2.35–2.37 Å
O ×2 at 0.7872 0.7101 0.4927; neighbours 3 Fe at 1.94–2.10 Å, 3 Na at 2.38–2.53 Å
O ×2 at 0.8459 0.2716 0.4129; neighbours 2 Fe at 1.85–2.09 Å, 4 Na at 2.28–2.45 Å
Volume 301.6 Å³ per formula unit, formation energy -4201 kJ/mol

---

Ba2PuPaO6
Space group Fm-3m (No. 225), 40 atoms in the conventional cell
Cell: a = 8.900 Å
Ba ×8 at 0.7500 0.7500 0.7500; neighbours 12 O at 3.15 Å
Pu ×4 at 0.0000 0.0000 0.0000; neighbours 6 O at 2.29 Å
Pa ×4 at 0.0000 0.5000 0.0000; neighbours 6 O at 2.16 Å
O ×24 at 0.7431 0.0000 0.0000; neighbours 1 Pa at 2.16 Å, 1 Pu at 2.29 Å, 4 Ba at 3.15 Å
Volume 176.3 Å³ per formula unit, formation energy -3391 kJ/mol

---

MgHg3
Space group P6_3/mmc (No. 194), 8 atoms in the conventional cell
Cell: a = 4.845 Å, c = 8.679 Å
Mg ×2 at 0.6667 0.3333 0.7500; neighbours 11 Hg at 2.80–3.18 Å
Hg ×4 at 0.6667 0.3333 0.0755; neighbours 4 Mg at 2.82–3.18 Å, 7 Hg at 3.03–3.18 Å
Hg ×2 at 0.0000 0.0000 0.7500; neighbours 3 Mg at 2.80 Å, 6 Hg at 3.18 Å
Volume 88.2 Å³ per formula unit, formation energy -46 kJ/mol


## Relaxed crystal structures (±1.5 kcal/mol per atom)

### SrU
Space group R3m (No. 160), 6 atoms in the conventional cell
Cell: a = 3.616 Å, c = 33.761 Å
Sr ×3 at 0.3333 0.6667 0.7758; neighbours 6 Sr at 3.62 Å, 3 U at 3.71 Å
U ×3 at 0.6667 0.3333 0.6849; neighbours 6 U at 3.62 Å, 3 Sr at 3.71 Å
Volume 127.4 Å³ per formula unit, formation energy 64 kcal/mol

### Li3Fe4B4O12
Space group P1 (No. 1), 46 atoms in the conventional cell
Cell: a = 5.156 Å, b = 8.897 Å, c = 11.106 Å, α = 67.09 °, β = 77.21 °, γ = 89.82 °
Li ×1 at 0.9768 0.0009 0.3503; neighbours 4 O at 1.86–1.96 Å
Li ×1 at 0.7505 0.7390 0.8560; neighbours 4 O at 1.90–2.05 Å
Li ×1 at 0.5142 0.4932 0.6643; neighbours 4 O at 1.87–1.97 Å
Li ×1 at 0.7833 0.7730 0.1108; neighbours 4 O at 1.95–2.08 Å
Li ×1 at 0.4700 0.4682 0.4012; neighbours 4 O at 1.88–2.05 Å
Li ×1 at 0.0194 0.0328 0.6064; neighbours 4 O at 1.92–2.05 Å
Fe ×1 at 0.9644 0.6530 0.3836; neighbours 5 O at 1.94–2.19 Å
Fe ×1 at 0.7402 0.0756 0.8772; neighbours 5 O at 1.97–2.23 Å
Fe ×1 at 0.5101 0.8402 0.6349; neighbours 5 O at 1.99–2.19 Å
Fe ×1 at 0.7625 0.4268 0.1329; neighbours 5 O at 1.91–2.08 Å
Fe ×1 at 0.2326 0.5413 0.8918; neighbours 5 O at 1.89–2.30 Å
Fe ×1 at 0.4584 0.1469 0.3806; neighbours 5 O at 1.96–2.18 Å
Fe ×1 at 0.0345 0.3505 0.6345; neighbours 5 O at 1.95–2.25 Å
Fe ×1 at 0.2732 0.9416 0.1264; neighbours 5 O at 1.87–2.14 Å
B ×1 at 0.9700 0.3107 0.3831; neighbours 3 O at 1.37–1.40 Å
B ×1 at 0.7378 0.3959 0.8783; neighbours 3 O at 1.35–1.41 Å
B ×1 at 0.5250 0.1887 0.6255; neighbours 3 O at 1.37–1.39 Å
B ×1 at 0.7670 0.0955 0.1388; neighbours 3 O at 1.36–1.38 Å
B ×1 at 0.4786 0.8151 0.3763; neighbours 3 O at 1.36–1.39 Å
B ×1 at 0.2238 0.8795 0.8933; neighbours 3 O at 1.37–1.39 Å
B ×1 at 0.0128 0.6825 0.6351; neighbours 3 O at 1.38 Å
B ×1 at 0.2645 0.6015 0.1364; neighbours 3 O at 1.37–1.39 Å
O ×1 at 0.9536 0.8753 0.9043; neighbours 1 B at 1.37 Å, 2 Li at 1.90–2.08 Å, 1 Fe at 2.05 Å
O ×1 at 0.9062 0.2900 0.8465; neighbours 1 B at 1.37 Å, 2 Fe at 1.97–2.14 Å
O ×1 at 0.8284 0.5015 0.9307; neighbours 1 B at 1.41 Å, 1 Li at 2.02 Å, 2 Fe at 2.03 Å
O ×1 at 0.8859 0.8119 0.6515; neighbours 1 B at 1.38 Å, 2 Li at 1.92–2.05 Å, 1 Fe at 1.99 Å
O ×1 at 0.8935 0.5778 0.5940; neighbours 1 B at 1.38 Å, 1 Li at 1.97 Å, 2 Fe at 2.06–2.11 Å
O ×1 at 0.7619 0.1606 0.6671; neighbours 1 B at 1.39 Å, 1 Li at 1.92 Å, 2 Fe at 2.07–2.13 Å
O ×1 at 0.7340 0.3398 0.3385; neighbours 1 B at 1.40 Å, 1 Li at 1.96 Å, 2 Fe at 2.07 Å
O ×1 at 0.4926 0.4049 0.8541; neighbours 1 B at 1.35 Å, 1 Fe at 1.89 Å, 1 Li at 1.92 Å
O ×1 at 0.3782 0.7751 0.8496; neighbours 1 B at 1.38 Å, 1 Li at 1.96 Å, 2 Fe at 2.05–2.17 Å
O ×1 at 0.5975 0.9223 0.4153; neighbours 1 B at 1.38 Å, 1 Li at 1.96 Å, 2 Fe at 2.04–2.19 Å
O ×1 at 0.5970 0.6811 0.3694; neighbours 1 B at 1.36 Å, 1 Li at 1.88 Å, 1 Fe at 1.94 Å
O ×1 at 0.3489 0.9838 0.9341; neighbours 1 B at 1.39 Å, 2 Fe at 1.97–2.05 Å
O ×1 at 0.6518 0.9857 0.1011; neighbours 1 B at 1.38 Å, 2 Fe at 1.93–2.23 Å, 1 Li at 1.98 Å
O ×1 at 0.4200 0.3361 0.6043; neighbours 1 B at 1.37 Å, 2 Li at 1.87–2.05 Å, 1 Fe at 1.95 Å
O ×1 at 0.4023 0.0728 0.5970; neighbours 1 B at 1.38 Å, 1 Li at 1.98 Å, 2 Fe at 2.05–2.18 Å
O ×1 at 0.6188 0.2121 0.1668; neighbours 1 B at 1.38 Å, 2 Fe at 1.91–2.17 Å
O ×1 at 0.5288 0.5942 0.1386; neighbours 1 B at 1.37 Å, 1 Fe at 1.92 Å, 1 Li at 1.95 Å
O ×1 at 0.2587 0.6528 0.6643; neighbours 1 B at 1.38 Å, 1 Li at 1.93 Å, 2 Fe at 1.99–2.30 Å
O ×1 at 0.2363 0.8484 0.3396; neighbours 1 B at 1.39 Å, 1 Li at 1.92 Å, 2 Fe at 2.07–2.14 Å
O ×1 at 0.0901 0.4262 0.4115; neighbours 1 B at 1.37 Å, 1 Li at 1.97 Å, 2 Fe at 2.04–2.25 Å
O ×1 at 0.0736 0.1630 0.4033; neighbours 1 B at 1.37 Å, 2 Li at 1.86–2.05 Å, 1 Fe at 1.96 Å
O ×1 at 0.1347 0.4964 0.1007; neighbours 1 B at 1.37 Å, 2 Fe at 1.93–2.13 Å
O ×1 at 0.1216 0.7203 0.1673; neighbours 1 B at 1.39 Å, 2 Fe at 1.96–2.19 Å, 1 Li at 1.98 Å
O ×1 at 0.0199 0.0816 0.1556; neighbours 1 B at 1.36 Å, 1 Fe at 1.87 Å, 1 Li at 1.95 Å
Volume 227.8 Å³ per formula unit, formation energy -1176 kcal/mol

### SrNi5N4
Space group Pmmn (No. 59), 20 atoms in the conventional cell, origin choice 2
Cell: a = 5.615 Å, b = 8.365 Å, c = 5.102 Å
Sr ×2 at 0.2500 0.2500 0.1633; neighbours 4 N at 2.48–3.29 Å
Ni ×8 at 0.5228 0.0926 0.6677; neighbours 3 N at 1.86–1.99 Å, 1 Ni at 2.32 Å
Ni ×2 at 0.7500 0.2500 0.3036; neighbours 4 N at 1.89–2.10 Å
N ×4 at 0.8701 0.2500 0.9139; neighbours 1 N at 1.35 Å, 3 Ni at 1.92–2.10 Å, 1 Sr at 2.48 Å
N ×4 at 0.7500 0.0302 0.3856; neighbours 5 Ni at 1.86–1.99 Å, 1 Sr at 3.29 Å
Volume 119.8 Å³ per formula unit, formation energy 31 kcal/mol

### MgCrF5
Space group C2/c (No. 15), 28 atoms in the conventional cell
Cell: a = 8.336 Å, b = 6.075 Å, c = 7.228 Å, β = 115.84 °
Mg ×4 at 0.0000 0.5279 0.2500; neighbours 7 F at 1.90–2.43 Å
Cr ×4 at 0.5000 0.5000 0.5000; neighbours 6 F at 1.87–1.93 Å
F ×4 at 0.0000 0.1108 0.7500; neighbours 2 Cr at 1.93 Å, 1 Mg at 2.19 Å
F ×8 at 0.2529 0.4598 0.8655; neighbours 1 Cr at 1.87 Å, 1 Mg at 1.90 Å
F ×8 at 0.9782 0.6970 0.5428; neighbours 1 Cr at 1.89 Å, 2 Mg at 1.98–2.43 Å
Volume 82.3 Å³ per formula unit, formation energy -536 kcal/mol

### Ni3TiSb2P6O24
Space group R3 (No. 146), 108 atoms in the conventional cell
Cell: a = 8.564 Å, c = 20.832 Å
Ti ×3 at 0.0000 0.0000 0.8574; neighbours 6 O at 1.88–1.95 Å
Ni ×3 at 0.0000 0.0000 0.1520; neighbours 6 O at 1.89–2.13 Å
Ni ×3 at 0.0000 0.0000 0.3471; neighbours 6 O at 1.97–2.32 Å
Ni ×3 at 0.0000 0.0000 0.6477; neighbours 6 O at 1.99–2.15 Å
Sb ×3 at 0.0000 0.0000 0.0151; neighbours 3 O at 2.08 Å
Sb ×3 at 0.0000 0.0000 0.5017; neighbours 6 O at 2.01 Å
P ×9 at 0.9625 0.6301 0.5784; neighbours 4 O at 1.48–1.61 Å
P ×9 at 0.3282 0.9567 0.4193; neighbours 4 O at 1.48–1.60 Å
O ×9 at 0.9980 0.7898 0.3074; neighbours 1 P at 1.50 Å, 1 Ni at 1.97 Å
O ×9 at 0.4826 0.1562 0.4152; neighbours 1 P at 1.55 Å, 1 Sb at 2.08 Å, 1 Ni at 2.13 Å
O ×9 at 0.0158 0.1953 0.8104; neighbours 1 P at 1.51 Å, 1 Ti at 1.88 Å
O ×9 at 0.1512 0.9682 0.4342; neighbours 1 P at 1.60 Å, 1 Sb at 2.02 Å, 1 Ni at 2.32 Å
O ×9 at 0.8761 0.5348 0.5183; neighbours 1 P at 1.48 Å, 1 Ni at 1.89 Å
O ×9 at 0.1639 0.6833 0.5822; neighbours 1 P at 1.55 Å, 1 Ti at 1.95 Å
O ×9 at 0.9718 0.8220 0.5700; neighbours 1 P at 1.61 Å, 1 Sb at 2.01 Å, 1 Ni at 2.15 Å
O ×9 at 0.2150 0.0155 0.6910; neighbours 1 P at 1.48 Å, 1 Ni at 1.99 Å
Volume 441.1 Å³ per formula unit, formation energy -1769 kcal/mol

### TbAl3B4O12
Space group R32 (No. 155), 60 atoms in the conventional cell
Cell: a = 9.268 Å, c = 7.214 Å
Tb ×3 at 0.0000 0.0000 0.5000; neighbours 12 O at 2.32–3.05 Å
Al ×9 at 0.4440 0.4440 0.5000; neighbours 6 O at 1.85–1.93 Å
B ×9 at 0.2242 0.8909 0.3333; neighbours 3 O at 1.36 Å
B ×3 at 0.6667 0.3333 0.3333; neighbours 3 O at 1.38 Å
O ×18 at 0.2179 0.0337 0.3113; neighbours 1 B at 1.36 Å, 1 Al at 1.85 Å, 1 Tb at 2.32 Å
O ×9 at 0.4823 0.8157 0.6667; neighbours 1 B at 1.38 Å, 2 Al at 1.91 Å
O ×9 at 0.0756 0.7423 0.3333; neighbours 1 B at 1.38 Å, 2 Al at 1.93 Å, 2 Tb at 3.05 Å
Volume 178.9 Å³ per formula unit, formation energy -1484 kcal/mol